Reactions of solids, 0 K (computed, machine-learned potential)

7 HfO2 + 2 BaO → Ba2Hf7O16   -1.61 ± 0.4 eV
2 BaO + 7 ZrO2 → Ba2Zr7O16   -1.71 ± 0.4 eV
7 Ca3N2 + Zr3N4 → 3 Ca7ZrN6   -1.17 ± 1.4 eV
3 CsCl + CeCl3 → Cs3CeCl6   -0.36 ± 0.07 eV
2 HfBr4 + CsBr → CsHf2Br9   -1.61 ± 0.09 eV
3 CsCl + HgCl2 → Cs3HgCl5   -0.35 ± 0.07 eV